Crystal structure (computed, ±3 kJ/mol per atom)

KZn2CdB2O6F
Space group P-31c (No. 163), 26 atoms in the conventional cell
Cell: a = 5.007 Å, c = 15.038 Å
K ×2 at 0.0000 0.0000 0.7500; neighbours 3 F at 2.89 Å, 6 O at 2.93 Å
Zn ×4 at 0.6667 0.3333 0.6173; neighbours 3 O at 1.92 Å, 1 F at 2.00 Å
Cd ×2 at 0.0000 0.0000 0.5000; neighbours 6 O at 2.29 Å
B ×4 at 0.3333 0.6667 0.5953; neighbours 3 O at 1.38 Å
O ×12 at 0.6160 0.9326 0.5955; neighbours 1 B at 1.38 Å, 1 Zn at 1.92 Å, 1 Cd at 2.29 Å, 1 K at 2.93 Å
F ×2 at 0.6667 0.3333 0.7500; neighbours 2 Zn at 2.00 Å, 3 K at 2.89 Å
Volume 163.2 Å³ per formula unit, formation energy -2905 kJ/mol


Crystal structures (±5 kJ/mol per atom)

CdXeB2F10
Space group P2_1/c (No. 14), 56 atoms in the conventional cell
Cell: a = 10.627 Å, b = 9.038 Å, c = 8.676 Å, β = 111.02 °
Cd ×4 at 0.1383 0.4637 0.8464
B ×4 at 0.2089 0.4016 0.2843
B ×4 at 0.9254 0.2791 0.4745
Xe ×4 at 0.4492 0.7022 0.8454
F ×4 at 0.2898 0.5047 0.3865
F ×4 at 0.3547 0.5316 0.9207
F ×4 at 0.2213 0.0920 0.6275
F ×4 at 0.9758 0.3252 0.8923
F ×4 at 0.2463 0.2580 0.3498
F ×4 at 0.8442 0.2957 0.0446
F ×4 at 0.0729 0.0778 0.7643
F ×4 at 0.4640 0.3630 0.7292
F ×4 at 0.8467 0.3821 0.3613
F ×4 at 0.0320 0.1502 0.0938
Volume 194.4 Å³ per formula unit, formation energy -3283 kJ/mol

---

CdB2H8
Space group P4_2nm (No. 102), 22 atoms in the conventional cell
Cell: a = 5.980 Å, c = 5.684 Å
Cd ×2 at 0.5000 0.5000 0.4932
B ×4 at 0.2291 0.7709 0.7244
H ×8 at 0.0526 0.6990 0.8050
H ×4 at 0.3674 0.6326 0.7928
H ×4 at 0.2050 0.7950 0.5163
Volume 101.6 Å³ per formula unit, formation energy -2 kJ/mol

---

K2CdB4H16
Space group P2_1/c (No. 14), 92 atoms in the conventional cell
Cell: a = 7.972 Å, b = 9.193 Å, c = 13.341 Å, β = 107.02 °
K ×4 at 0.7514 0.1135 0.9996
K ×4 at 0.5590 0.8887 0.3412
Cd ×4 at 0.9012 0.6581 0.1796
B ×4 at 0.1577 0.1235 0.1443
B ×4 at 0.7927 0.0444 0.5535
B ×4 at 0.2282 0.8235 0.7241
B ×4 at 0.3599 0.1718 0.9050
H ×4 at 0.3085 0.0802 0.1709
H ×4 at 0.1502 0.2438 0.1846
H ×4 at 0.1026 0.1445 0.0509
H ×4 at 0.0626 0.0335 0.1687
H ×4 at 0.6396 0.0705 0.5103
H ×4 at 0.8079 0.0476 0.6490
H ×4 at 0.8296 0.9257 0.5219
H ×4 at 0.8955 0.1315 0.5388
H ×4 at 0.1194 0.7240 0.6891
H ×4 at 0.1649 0.9462 0.7107
H ×4 at 0.2912 0.8012 0.8168
H ×4 at 0.3331 0.8131 0.6748
H ×4 at 0.4220 0.0779 0.8627
H ×4 at 0.4158 0.1671 1.0000
H ×4 at 0.3924 0.2909 0.8747
H ×4 at 0.2005 0.1435 0.8822
Volume 233.7 Å³ per formula unit, formation energy -525 kJ/mol

---

KCdB3O6
Space group C2/c (No. 15), 88 atoms in the conventional cell
Cell: a = 7.148 Å, b = 13.203 Å, c = 12.374 Å, β = 106.33 °
K ×8 at 0.9222 0.2423 0.8680
Cd ×8 at 0.4477 0.0740 0.8777
B ×8 at 0.3762 0.3066 0.8739
B ×8 at 0.3280 0.4885 0.8432
B ×8 at 0.6564 0.4209 0.9122
O ×8 at 0.8490 0.4333 0.9387
O ×8 at 0.2562 0.3900 0.8354
O ×8 at 0.5776 0.3242 0.9128
O ×8 at 0.7096 0.0681 0.8159
O ×8 at 0.0296 0.0020 0.8800
O ×8 at 0.2991 0.2159 0.8728
Volume 140.1 Å³ per formula unit, formation energy -2604 kJ/mol

---

CdLaB5O10
Space group P2_1/c (No. 14), 68 atoms in the conventional cell
Cell: a = 8.742 Å, b = 7.863 Å, c = 12.813 Å, β = 131.55 °
La ×4 at 0.5452 0.1782 0.7341
Cd ×4 at 0.0150 0.4097 0.6243
B ×4 at 0.8409 0.5791 0.7578
B ×4 at 0.9771 0.1760 0.4088
B ×4 at 0.6480 0.8979 0.0000
B ×4 at 0.4153 0.3268 0.8982
B ×4 at 0.2262 0.5306 0.9438
O ×4 at 0.3004 0.2150 0.7715
O ×4 at 0.0755 0.6672 0.5770
O ×4 at 0.3744 0.4481 0.6101
O ×4 at 0.7963 0.5339 0.6289
O ×4 at 0.8136 0.4247 0.8078
O ×4 at 0.0502 0.6421 0.8601
O ×4 at 0.2797 0.4718 0.8613
O ×4 at 0.5949 0.3897 0.9215
O ×4 at 0.1740 0.1218 0.4858
O ×4 at 0.4763 0.2294 0.0175
Volume 164.8 Å³ per formula unit, formation energy -4646 kJ/mol

---

LiCdBO3
Space group P-1 (No. 2), 12 atoms in the conventional cell
Cell: a = 5.181 Å, b = 5.225 Å, c = 6.073 Å, α = 89.53 °, β = 67.43 °, γ = 60.90 °
Li ×2 at 0.5650 0.3660 0.6664
Cd ×2 at 0.8433 0.7419 0.7657
B ×2 at 0.8028 0.9323 0.2670
O ×2 at 0.6284 0.8575 0.1824
O ×2 at 0.9579 0.2870 0.6766
O ×2 at 0.7272 0.2235 0.3028
Volume 64.7 Å³ per formula unit, formation energy -1298 kJ/mol

---

Mg14CdB
Space group Pm (No. 6), 16 atoms in the conventional cell
Cell: a = 6.268 Å, b = 8.955 Å, c = 6.332 Å, β = 104.55 °
Mg ×1 at 0.0708 0.5000 0.3620
Mg ×1 at 0.6029 0.5000 0.9571
Mg ×1 at 0.5940 0.0000 0.3493
Mg ×1 at 0.6121 0.5000 0.4800
Mg ×1 at 0.1593 0.0000 0.9011
Mg ×1 at 0.0614 0.5000 0.8555
Mg ×2 at 0.8230 0.1872 0.0555
Mg ×2 at 0.4393 0.1996 0.6784
Mg ×2 at 0.3458 0.2751 0.1617
Mg ×2 at 0.9018 0.2190 0.5903
Cd ×1 at 0.1286 0.0000 0.3747
B ×1 at 0.7511 0.0000 0.7479
Volume 344.0 Å³ per formula unit, formation energy 165 kJ/mol

---

Mg6CdB
Space group Amm2 (No. 38), 16 atoms in the conventional cell
Cell: a = 3.925 Å, b = 8.594 Å, c = 9.486 Å
Mg ×4 at 0.0000 0.7475 0.8589
Mg ×4 at 0.5000 0.8280 0.1181
Mg ×2 at 0.5000 0.5000 0.3287
Mg ×2 at 0.5000 0.5000 0.8860
Cd ×2 at 0.0000 0.5000 0.1115
B ×2 at 0.0000 0.5000 0.7283
Volume 160.0 Å³ per formula unit, formation energy 162 kJ/mol